# Relaxed crystal structure (calculated, from a machine-learned potential, ±0.05 eV/atom)

### NdTiGe
Space group P4/nmm (No. 129), 6 atoms in the conventional cell, origin choice 2
Cell: a = 4.095 Å, c = 7.871 Å
Nd ×2 at 0.2500 0.2500 0.3479; neighbours 5 Ge at 3.04–3.33 Å, 4 Ti at 3.42 Å, 8 Nd at 3.76–4.09 Å
Ti ×2 at 0.7500 0.2500 0.0000; neighbours 4 Ge at 2.73 Å, 4 Ti at 2.90 Å, 4 Nd at 3.42 Å
Ge ×2 at 0.7500 0.7500 0.2286; neighbours 4 Ti at 2.73 Å, 5 Nd at 3.04–3.33 Å
Volume 66.0 Å³ per formula unit, formation energy -0.726 eV/atom
Same arrangement of atoms: TbScSb, HoTiGe

---

# Relaxed crystal structures (±0.05 eV per atom)

### NiGe3O8
Space group P4_332 (No. 212), 48 atoms in the conventional cell
Cell: a = 7.968 Å
Ni ×4 at 0.1250 0.8750 0.3750; neighbours 6 O at 1.87 Å
Ge ×12 at 0.1277 0.1223 0.6250; neighbours 6 O at 1.90 Å, 4 Ge at 2.83 Å
O ×24 at 0.1150 0.1096 0.3874; neighbours 1 Ni at 1.87 Å, 2 Ge at 1.90 Å
O ×8 at 0.1110 0.6110 0.8890; neighbours 3 Ge at 1.91 Å
Volume 126.5 Å³ per formula unit, formation energy -18.38 eV per formula unit

---

### ZnNiGe2O6
Space group C2/c (No. 15), 40 atoms in the conventional cell
Cell: a = 9.608 Å, b = 8.918 Å, c = 5.150 Å, β = 101.99 °
Zn ×4 at 0.5000 0.7661 0.7500; neighbours 6 O at 2.00–2.27 Å
Ni ×4 at 0.5000 0.5912 0.2500; neighbours 6 O at 2.04–2.11 Å
Ge ×8 at 0.6995 0.0938 0.7860; neighbours 4 O at 1.71–1.79 Å
O ×8 at 0.6392 0.9326 0.5883; neighbours 2 Ge at 1.79 Å, 1 Zn at 2.27 Å
O ×8 at 0.6182 0.7536 0.1185; neighbours 1 Ge at 1.71 Å, 1 Zn at 2.00 Å, 1 Ni at 2.04 Å
O ×8 at 0.8842 0.0880 0.8690; neighbours 1 Ge at 1.74 Å, 2 Ni at 2.04–2.11 Å, 1 Zn at 2.10 Å
Volume 107.9 Å³ per formula unit, formation energy -18.33 eV per formula unit

---

### ZnNiGe2O6
Space group P2_1/c (No. 14), 40 atoms in the conventional cell
Cell: a = 9.575 Å, b = 8.961 Å, c = 5.347 Å, β = 103.05 °
Zn ×4 at 0.2438 0.5037 0.9543; neighbours 5 O at 1.98–2.29 Å
Ni ×4 at 0.2471 0.3417 0.4624; neighbours 6 O at 2.03–2.14 Å
Ge ×4 at 0.0578 0.6617 0.3274; neighbours 4 O at 1.71–1.78 Å
Ge ×4 at 0.4556 0.6568 0.7452; neighbours 4 O at 1.71–1.77 Å
O ×4 at 0.3819 0.7145 0.0049; neighbours 2 Ge at 1.75–1.77 Å, 1 Zn at 2.29 Å
O ×4 at 0.1132 0.6821 0.6667; neighbours 2 Ge at 1.78 Å
O ×4 at 0.3767 0.0160 0.2035; neighbours 1 Ge at 1.71 Å, 1 Ni at 2.03 Å, 1 Zn at 2.05 Å
O ×4 at 0.1384 0.9924 0.7332; neighbours 1 Ge at 1.71 Å, 1 Zn at 1.98 Å, 1 Ni at 2.05 Å
O ×4 at 0.8709 0.6654 0.2579; neighbours 1 Ge at 1.74 Å, 1 Zn at 2.06 Å, 2 Ni at 2.07–2.14 Å
O ×4 at 0.6411 0.6646 0.8178; neighbours 1 Ge at 1.73 Å, 2 Ni at 2.03–2.12 Å, 1 Zn at 2.09 Å
Volume 111.7 Å³ per formula unit, formation energy -18.26 eV per formula unit

---

### Ni16GeP5
Space group P-1 (No. 2), 22 atoms in the conventional cell
Cell: a = 6.563 Å, b = 6.648 Å, c = 6.718 Å, α = 98.58 °, β = 102.68 °, γ = 119.23 °
Ni ×2 at 0.2789 0.6439 0.2983; neighbours 2 P at 2.20 Å, 1 Ge at 2.42 Å, 10 Ni at 2.46–3.08 Å
Ni ×2 at 0.5859 0.7286 0.1076; neighbours 4 P at 2.18–2.55 Å, 9 Ni at 2.45–2.91 Å
Ni ×2 at 0.5563 0.4437 0.3360; neighbours 3 P at 2.30–2.55 Å, 11 Ni at 2.57–2.87 Å, 1 Ge at 2.69 Å
Ni ×2 at 0.6146 0.0840 0.3522; neighbours 3 P at 2.21–2.55 Å, 9 Ni at 2.46–2.81 Å, 1 Ge at 2.51 Å
Ni ×2 at 0.2064 0.0054 0.1029; neighbours 4 P at 2.20–2.50 Å, 9 Ni at 2.47–3.08 Å
Ni ×2 at 0.0427 0.2037 0.2991; neighbours 2 P at 2.19–2.26 Å, 1 Ge at 2.39 Å, 10 Ni at 2.47–2.91 Å
Ni ×2 at 0.8265 0.3748 0.1020; neighbours 3 P at 2.21–2.55 Å, 9 Ni at 2.45–2.86 Å, 1 Ge at 2.49 Å
Ni ×2 at 0.0158 0.1978 0.6634; neighbours 3 P at 2.24–2.61 Å, 1 Ge at 2.46 Å, 9 Ni at 2.48–3.05 Å
Ge ×1 at 0.0000 0.5000 0.5000; neighbours 12 Ni at 2.39–2.69 Å
P ×2 at 0.1738 0.3358 0.0328; neighbours 10 Ni at 2.18–2.55 Å
P ×2 at 0.3295 0.1696 0.4992; neighbours 10 Ni at 2.19–2.61 Å
P ×1 at 0.5000 0.0000 0.0000; neighbours 8 Ni at 2.20–2.30 Å
Volume 238.0 Å³ per formula unit, formation energy -10.59 eV per formula unit